# Relaxed crystal structure (calculated, from a machine-learned potential, ±0.7 kcal/mol per atom)

### LiNbWO6
Space group P-42_1m (No. 113), 18 atoms in the conventional cell
Cell: a = 4.670 Å, c = 9.192 Å
Li ×2 at 0.0000 0.5000 0.4192
Nb ×2 at 0.0000 0.5000 0.0910
W ×2 at 0.5000 0.0000 0.2710
O ×4 at 0.2883 0.7883 0.7705
O ×4 at 0.7007 0.2007 0.3944
O ×4 at 0.3046 0.8046 0.0810
Volume 100.2 Å³ per formula unit, formation energy -527 kcal/mol